# Relaxed crystal structure (calculated, ±5 kJ/mol per atom)

BaAgP
Space group P6_3/mmc (No. 194), 6 atoms in the conventional cell
Cell: a = 4.480 Å, c = 8.781 Å
Ba ×2; neighbours 6 Ag at 3.39 Å, 6 P at 3.39 Å, 8 Ba at 4.39–4.48 Å
Ag ×2; neighbours 3 P at 2.59 Å, 6 Ba at 3.39 Å
P ×2; neighbours 3 Ag at 2.59 Å, 6 Ba at 3.39 Å
Volume 76.3 Å³ per formula unit, formation energy -248 kJ/mol
Same arrangement of atoms: BaHgSn, SrCuP, SmCuSi, CaCuAs